Crystal structures (computed, from a machine-learned potential, ±0.03 eV per atom)

### Li6MnV3P6O24
Space group P1 (No. 1), 80 atoms in the conventional cell
Cell: a = 8.629 Å, b = 8.632 Å, c = 14.062 Å, α = 75.28 °, β = 75.25 °, γ = 61.05 °
Li: neighbours 5 to 6 O at 1.94–2.40 Å
Mn: neighbours 6 O at 1.87–2.27 Å
V: neighbours 6 O at 1.90–2.09 Å
P: neighbours 4 O at 1.50–1.56 Å
O: neighbours 1 P at 1.50–1.56 Å, 0 to 1 V at 1.90–2.09 Å, 0 to 2 Li at 1.94–2.40 Å, 0 to 1 Mn at 1.87–2.27 Å
Volume 437.9 Å³ per formula unit, formation energy -102.87 eV per formula unit

### YW3F15
Space group P2_1 (No. 4), 38 atoms in the conventional cell
Cell: a = 5.588 Å, b = 9.797 Å, c = 9.651 Å, β = 91.75 °
Y ×2 at 0.8921 0.2284 0.2064; neighbours 7 F at 2.02–2.60 Å
W ×2 at 0.6627 0.5428 0.9908; neighbours 7 F at 1.94–2.11 Å
W ×2 at 0.5947 0.4541 0.6474; neighbours 7 F at 1.87–2.13 Å
W ×2 at 0.4582 0.5411 0.3169; neighbours 7 F at 1.86–2.15 Å
F ×2 at 0.0565 0.1601 0.0078; neighbours 1 W at 1.94 Å, 1 Y at 2.25 Å
F ×2 at 0.6220 0.2534 0.6970; neighbours 2 W at 2.03–2.13 Å
F ×2 at 0.2325 0.2544 0.2789; neighbours 1 Y at 2.02 Å
F ×2 at 0.6922 0.6261 0.1865; neighbours 2 W at 2.02–2.06 Å
F ×2 at 0.8457 0.5099 0.8058; neighbours 2 W at 2.11 Å, 1 Y at 2.60 Å
F ×2 at 0.6366 0.6016 0.4905; neighbours 2 W at 2.01–2.11 Å
F ×2 at 0.4653 0.4311 0.8514; neighbours 2 W at 2.03–2.13 Å
F ×2 at 0.3760 0.4099 0.4864; neighbours 2 W at 2.00–2.14 Å
F ×2 at 0.3898 0.4803 0.1056; neighbours 2 W at 2.01–2.15 Å
F ×2 at 0.1129 0.8993 0.9406; neighbours 1 W at 1.98 Å, 1 Y at 2.19 Å
F ×2 at 0.3181 0.8873 0.6928; neighbours 1 W at 1.96 Å, 1 Y at 2.19 Å
F ×2 at 0.1247 0.9017 0.4383; neighbours 1 W at 1.87 Å
F ×2 at 0.5666 0.1896 0.0672; neighbours 1 W at 2.00 Å, 1 Y at 2.26 Å
F ×2 at 0.8747 0.0416 0.6895; neighbours 1 W at 1.86 Å
F ×2 at 0.6797 0.0872 0.3313; neighbours 1 W at 2.03 Å, 1 Y at 2.21 Å
Volume 264.0 Å³ per formula unit, formation energy -51.61 eV per formula unit

### Mg2WTeO6
Space group P2_1/m (No. 11), 20 atoms in the conventional cell
Cell: a = 5.036 Å, b = 5.472 Å, c = 9.618 Å, β = 90.19 °
Mg ×2 at 0.1627 0.7500 0.0058; neighbours 5 O at 1.91–2.17 Å
Mg ×2 at 0.3235 0.7500 0.4830; neighbours 5 O at 1.95–2.13 Å
Te ×2 at 0.6877 0.7500 0.7367; neighbours 2 O at 2.02 Å
W ×2 at 0.7621 0.7500 0.2345; neighbours 6 O at 1.83–2.16 Å
O ×4 at 0.9233 0.5080 0.1331; neighbours 1 W at 1.84 Å, 2 Mg at 1.99–2.17 Å
O ×4 at 0.5452 0.0052 0.3621; neighbours 1 Te at 2.02 Å, 2 Mg at 2.11–2.13 Å, 1 W at 2.16 Å
O ×2 at 0.5496 0.2500 0.8646; neighbours 1 W at 1.83 Å, 1 Mg at 1.91 Å
O ×2 at 0.9852 0.7500 0.3846; neighbours 1 W at 1.83 Å, 1 Mg at 1.95 Å
Volume 132.5 Å³ per formula unit, formation energy -21.99 eV per formula unit

### MgCo6O7F5
Space group P1 (No. 1), 19 atoms in the conventional cell
Cell: a = 4.966 Å, b = 5.530 Å, c = 7.281 Å, α = 83.01 °, β = 83.78 °, γ = 81.06 °
Mg ×1 at 0.4903 0.1866 0.8314; neighbours 2 F at 1.89–1.92 Å, 4 O at 2.00–2.13 Å
Co ×1 at 0.5805 0.5717 0.0269; neighbours 5 O at 1.79–2.06 Å
Co ×1 at 0.5010 0.1674 0.3268; neighbours 4 O at 1.89 Å, 2 F at 2.23 Å
Co ×1 at 0.4640 0.7995 0.6439; neighbours 4 O at 1.87–1.92 Å, 1 F at 2.03 Å
Co ×1 at 0.9865 0.3326 0.6467; neighbours 2 O at 1.97 Å, 4 F at 1.98–2.05 Å
Co ×1 at 0.0021 0.6665 0.3228; neighbours 3 O at 1.86–1.89 Å, 3 F at 1.98–2.06 Å
Co ×1 at 0.9968 0.9961 0.0044; neighbours 3 O at 1.86–1.92 Å, 3 F at 2.00–2.04 Å
O ×1 at 0.8589 0.7053 0.0895; neighbours 3 Co at 1.79–1.89 Å
O ×1 at 0.6379 0.5051 0.7584; neighbours 3 Co at 1.87–2.01 Å, 1 Mg at 2.00 Å
O ×1 at 0.6658 0.1947 0.0792; neighbours 3 Co at 1.90–2.06 Å, 1 Mg at 2.09 Å
O ×1 at 0.6748 0.8524 0.4178; neighbours 3 Co at 1.87–1.90 Å
O ×1 at 0.3430 0.1405 0.5755; neighbours 3 Co at 1.89–1.97 Å, 1 Mg at 2.13 Å
O ×1 at 0.3308 0.4837 0.2397; neighbours 3 Co at 1.86–1.94 Å
O ×1 at 0.3468 0.8527 0.8973; neighbours 3 Co at 1.92–1.99 Å, 1 Mg at 2.07 Å
F ×1 at 0.8296 0.3575 0.4058; neighbours 3 Co at 1.98–2.23 Å
F ×1 at 0.8414 0.0135 0.7545; neighbours 1 Mg at 1.92 Å, 2 Co at 2.04 Å
F ×1 at 0.1742 0.9821 0.2409; neighbours 3 Co at 2.01–2.23 Å
F ×1 at 0.1256 0.3158 0.9041; neighbours 1 Mg at 1.89 Å, 2 Co at 2.00–2.05 Å
F ×1 at 0.1500 0.6501 0.5664; neighbours 3 Co at 1.98–2.04 Å
Volume 195.3 Å³ per formula unit, formation energy -31.70 eV per formula unit